Crystal structures (calculated, ±0.05 eV per atom)

### IrTe2
Space group P-1 (No. 2), 15 atoms in the conventional cell
Cell: a = 3.935 Å, b = 6.646 Å, c = 14.369 Å, α = 98.16 °, β = 92.48 °, γ = 107.10 °
Te ×2 at 0.7823 0.7036 0.0892; neighbours 3 Ir at 2.59–2.64 Å
Te ×2 at 0.4850 0.8403 0.8879; neighbours 3 Ir at 2.62–2.70 Å
Te ×2 at 0.0558 0.0539 0.6853; neighbours 3 Ir at 2.63–2.65 Å
Te ×2 at 0.6332 0.2728 0.4840; neighbours 3 Ir at 2.65 Å
Te ×2 at 0.2047 0.4840 0.2782; neighbours 3 Ir at 2.64–2.69 Å
Ir ×2 at 0.8601 0.5681 0.9116; neighbours 6 Te at 2.59–2.70 Å, 1 Ir at 3.08 Å
Ir ×2 at 0.4251 0.7840 0.7029; neighbours 6 Te at 2.62–2.65 Å
Ir ×1 at 0.0000 0.0000 0.5000; neighbours 6 Te at 2.63–2.66 Å
Volume 70.8 Å³ per formula unit, formation energy -0.86 eV per formula unit

### LiFeSi3O8
Space group C2/c (No. 15), 104 atoms in the conventional cell
Cell: a = 7.631 Å, b = 13.272 Å, c = 12.640 Å, β = 93.31 °
Li ×8 at 0.1048 0.2237 0.1182; neighbours 4 O at 1.90–2.16 Å
Fe ×8 at 0.7365 0.8489 0.3383; neighbours 4 O at 1.81–1.91 Å
Si ×8 at 0.2493 0.1206 0.3373; neighbours 4 O at 1.60–1.64 Å
Si ×8 at 0.1601 0.8999 0.3942; neighbours 4 O at 1.59–1.64 Å
Si ×8 at 0.6408 0.0761 0.3891; neighbours 4 O at 1.58–1.64 Å
O ×8 at 0.9645 0.8588 0.3859; neighbours 1 Si at 1.59 Å, 1 Fe at 1.81 Å
O ×8 at 0.4518 0.1301 0.3789; neighbours 2 Si at 1.61 Å
O ×8 at 0.7175 0.8449 0.1885; neighbours 1 Si at 1.62 Å, 1 Fe at 1.89 Å, 1 Li at 2.01 Å
O ×8 at 0.2421 0.1146 0.2078; neighbours 2 Si at 1.64 Å, 1 Li at 2.08 Å
O ×8 at 0.1424 0.2197 0.3685; neighbours 1 Si at 1.61 Å, 1 Li at 1.90 Å, 1 Fe at 1.91 Å
O ×8 at 0.6205 0.9575 0.3932; neighbours 1 Si at 1.58 Å, 1 Fe at 1.85 Å
O ×8 at 0.1592 0.0213 0.3817; neighbours 2 Si at 1.60–1.62 Å
O ×8 at 0.2459 0.1291 0.0126; neighbours 2 Si at 1.63 Å, 1 Li at 2.16 Å
Volume 159.7 Å³ per formula unit, formation energy -36.12 eV per formula unit

### Mg4Si7
Space group Pm (No. 6), 22 atoms in the conventional cell
Cell: a = 6.900 Å, b = 3.852 Å, c = 14.569 Å, β = 93.63 °
Mg ×1 at 0.8099 0.0000 0.0566; neighbours 10 Si at 2.80–3.05 Å, 1 Mg at 3.26 Å
Mg ×1 at 0.5576 0.0000 0.4992; neighbours 4 Si at 2.69–2.94 Å, 8 Mg at 3.11–3.25 Å
Mg ×1 at 0.7580 0.5000 0.6580; neighbours 8 Si at 2.80–3.09 Å, 4 Mg at 3.18–3.25 Å
Mg ×1 at 0.3640 0.5000 0.3438; neighbours 7 Si at 2.77–3.13 Å, 4 Mg at 3.20–3.22 Å
Mg ×1 at 0.3303 0.0000 0.1665; neighbours 10 Si at 2.89–3.00 Å, 2 Mg at 3.22 Å
Mg ×1 at 0.7804 0.0000 0.8321; neighbours 8 Si at 2.69–3.01 Å, 3 Mg at 3.18–3.26 Å
Mg ×1 at 0.2555 0.5000 0.5782; neighbours 8 Si at 2.80–2.92 Å, 3 Mg at 3.11–3.45 Å
Mg ×1 at 0.8605 0.5000 0.4201; neighbours 8 Si at 2.76–2.92 Å, 3 Mg at 3.12–3.45 Å
Si ×1 at 0.4921 0.5000 0.0446; neighbours 4 Si at 2.41–2.48 Å, 4 Mg at 2.89–2.92 Å
Si ×1 at 0.1334 0.5000 0.0449; neighbours 4 Si at 2.39–2.48 Å, 4 Mg at 2.90–2.96 Å
Si ×1 at 0.4734 0.0000 0.9375; neighbours 3 Si at 2.47 Å, 2 Mg at 2.69–2.81 Å
Si ×1 at 0.1152 0.0000 0.9392; neighbours 3 Si at 2.46 Å, 2 Mg at 2.71–2.80 Å
Si ×1 at 0.1763 0.0000 0.4416; neighbours 2 Si at 2.37 Å, 7 Mg at 2.71–2.91 Å
Si ×1 at 0.9385 0.0000 0.5529; neighbours 2 Si at 2.38 Å, 7 Mg at 2.69–2.92 Å
Si ×1 at 0.0974 0.5000 0.8047; neighbours 3 Si at 2.44–2.53 Å, 3 Mg at 2.96–3.07 Å
Si ×1 at 0.0054 0.5000 0.1933; neighbours 4 Si at 2.39–2.44 Å, 4 Mg at 3.00–3.03 Å
Si ×1 at 0.6498 0.0000 0.3047; neighbours 3 Si at 2.49–2.55 Å, 6 Mg at 2.84–2.94 Å
Si ×1 at 0.4653 0.0000 0.6872; neighbours 3 Si at 2.53 Å, 6 Mg at 2.83–2.93 Å
Si ×1 at 0.4629 0.5000 0.8005; neighbours 3 Si at 2.53 Å, 3 Mg at 2.93–3.00 Å
Si ×1 at 0.6522 0.5000 0.1963; neighbours 4 Si at 2.41–2.49 Å, 5 Mg at 2.95–3.05 Å
Si ×1 at 0.0165 0.0000 0.2931; neighbours 4 Si at 2.37–2.55 Å, 5 Mg at 2.92–3.13 Å
Si ×1 at 0.1016 0.0000 0.7015; neighbours 4 Si at 2.38–2.53 Å, 5 Mg at 2.88–3.09 Å
Volume 193.2 Å³ per formula unit, formation energy 1.52 eV per formula unit